# Lowest-energy products of mixtures of solids, 0 K (computed, from a machine-learned potential)

Au2O3 + 2 Er ⟶ 2 Au + Er2O3   -19.37 ± 0.14 eV
Pr2S3 + Er ⟶ ErS + 2 PrS   -1.83 ± 0.2 eV
2 HI + Zn ⟶ H2 + ZnI2   -2.25 ± 0.3 eV
PrBr3 + 3 Cs ⟶ Pr + 3 CsBr   -3.65 ± 0.14 eV
ZrTe2 + 4 Li ⟶ Zr + 2 Li2Te   -4.13 ± 0.3 eV
Tl2O + Pr2O3: no products of lower energy found
RbBr + AsBr3: no products of lower energy found
PtTe2 + Sc2Te3: no products of lower energy found

---

3 Ag2Te + 2 Y ⟶ 6 Ag + Y2Te3   -7.39 ± 0.4 eV
EuI2 + La: no products of lower energy found
20 CrO3 + 10 Ce2O3 ⟶ O2 + 20 CeO2 + 4 Cr5O12   -42.60 ± 0.8 eV